# Relaxed crystal structures (calculated, ±5 kJ/mol per atom)

NaCa2Tl
Space group Fm-3m (No. 225), 16 atoms in the conventional cell
Cell: a = 7.819 Å
Na ×4 at 0.0000 0.0000 0.0000; neighbours 8 Ca at 3.39 Å
Ca ×8 at 0.2500 0.2500 0.2500; neighbours 4 Tl at 3.39 Å, 4 Na at 3.39 Å, 6 Ca at 3.91 Å
Tl ×4 at 0.0000 0.5000 0.0000; neighbours 8 Ca at 3.39 Å
Volume 119.5 Å³ per formula unit, formation energy -110 kJ/mol

NaCaTl2
Space group Fm-3m (No. 225), 16 atoms in the conventional cell
Cell: a = 7.539 Å
Na ×4 at 0.0000 0.0000 0.5000; neighbours 8 Tl at 3.26 Å, 6 Ca at 3.77 Å
Ca ×4 at 0.5000 0.0000 0.5000; neighbours 8 Tl at 3.26 Å, 6 Na at 3.77 Å
Tl ×8 at 0.2500 0.7500 0.7500; neighbours 4 Ca at 3.26 Å, 4 Na at 3.26 Å
Volume 107.1 Å³ per formula unit, formation energy -123 kJ/mol

CaNdNb2O7
Space group Cm (No. 8), 44 atoms in the conventional cell
Cell: a = 12.567 Å, b = 7.193 Å, c = 7.469 Å, β = 124.48 °
Ca ×4 at 0.2527 0.7492 0.0075; neighbours 8 O at 2.22–2.64 Å
Nd ×2 at 0.5045 0.0000 0.5116; neighbours 8 O at 2.28–2.56 Å
Nd ×2 at 0.5056 0.0000 0.0129; neighbours 8 O at 2.22–2.58 Å
Nb ×4 at 0.7382 0.7283 0.4826; neighbours 6 O at 1.95–2.16 Å
Nb ×2 at 0.4873 0.5000 0.9572; neighbours 6 O at 1.86–2.13 Å
Nb ×2 at 0.5041 0.5000 0.4760; neighbours 6 O at 1.90–2.18 Å
O ×2 at 0.5713 0.5000 0.8173; neighbours 2 Nb at 1.86–2.18 Å, 2 Ca at 2.61 Å
O ×2 at 0.6724 0.0000 0.4213; neighbours 2 Nb at 2.07 Å, 2 Nd at 2.54 Å
O ×4 at 0.3758 0.6994 0.4302; neighbours 2 Nb at 2.04 Å, 1 Nd at 2.56 Å, 1 Ca at 2.64 Å
O ×4 at 0.8733 0.7962 0.8224; neighbours 2 Nb at 1.89–2.16 Å, 1 Nd at 2.58 Å, 1 Ca at 2.59 Å
O ×2 at 0.4255 0.5000 0.1707; neighbours 2 Nb at 1.90–2.13 Å, 2 Ca at 2.53 Å
O ×2 at 0.3473 0.0000 0.6026; neighbours 2 Nb at 2.00 Å, 2 Nd at 2.43–2.54 Å
O ×4 at 0.6259 0.2847 0.5927; neighbours 2 Nb at 2.00 Å, 1 Nd at 2.42 Å, 1 Ca at 2.57 Å
O ×4 at 0.1218 0.1975 0.1691; neighbours 2 Nb at 1.95–2.09 Å, 1 Nd at 2.51 Å, 1 Ca at 2.56 Å
O ×2 at 0.6260 0.0000 0.8819; neighbours 2 Nd at 2.22–2.28 Å, 2 Ca at 2.22 Å
O ×2 at 0.3807 0.0000 0.1394; neighbours 2 Ca at 2.24 Å, 2 Nd at 2.24–2.29 Å
Volume 139.1 Å³ per formula unit, formation energy -3441 kJ/mol

Ca2NiNb2O8
Space group C2/c (No. 15), 52 atoms in the conventional cell
Cell: a = 18.533 Å, b = 6.166 Å, c = 5.416 Å, β = 91.08 °
Ca ×8 at 0.2933 0.1925 0.2564; neighbours 8 O at 2.20–2.95 Å
Nb ×8 at 0.1092 0.1562 0.2628; neighbours 6 O at 1.85–2.30 Å
Ni ×4 at 0.5000 0.1349 0.2500; neighbours 6 O at 2.07–2.19 Å
O ×8 at 0.0682 0.1322 0.6010; neighbours 2 Nb at 2.00–2.12 Å, 1 Ni at 2.09 Å, 1 Ca at 2.88 Å
O ×8 at 0.0554 0.3573 0.0854; neighbours 1 Nb at 1.85 Å, 2 Ni at 2.07–2.19 Å
O ×8 at 0.1816 0.0533 0.0169; neighbours 2 Nb at 2.01–2.30 Å, 4 Ca at 2.21–2.95 Å
O ×8 at 0.1827 0.6445 0.8445; neighbours 1 Nb at 1.88 Å, 3 Ca at 2.20–2.34 Å
Volume 154.7 Å³ per formula unit, formation energy -3485 kJ/mol

---

# ECa3 in I4/mmm (No. 139): E = Na, K and Rb (±1.2 kcal/mol per atom)

| compound | a (Å) | c (Å) | volume per formula unit (Å³) | E–Ca distance (Å) | energy of formation (kcal/mol) |
| --- | --- | --- | --- | --- | --- |
| NaCa3 | 5.430 | 11.359 | 167.4 | 3.84 | 6 |
| KCa3 | 5.806 | 11.353 | 191.3 | 4.06 | 14 |
| RbCa3 | 5.917 | 11.412 | 199.8 | 4.11 | 18 |